Crystal structures (calculated, from a machine-learned potential, ±3 kJ/mol per atom)

### K2LiS2O4F2
Space group P1 (No. 1), 11 atoms in the conventional cell
Cell: a = 4.404 Å, b = 5.690 Å, c = 8.268 Å, α = 99.52 °, β = 93.13 °, γ = 94.08 °
K ×1 at 0.2295 0.2777 0.5869; neighbours 3 F at 2.65–2.74 Å, 3 O at 2.69–2.97 Å
K ×1 at 0.6642 0.7939 0.2917; neighbours 3 F at 2.58–2.79 Å, 4 O at 2.71–2.99 Å
Li ×1 at 0.7161 0.0835 0.8093; neighbours 1 F at 1.76 Å, 2 O at 1.89–1.93 Å
S ×1 at 0.9427 0.6469 0.9136; neighbours 2 O at 1.51 Å
S ×1 at 0.1940 0.2597 0.1669; neighbours 2 O at 1.45 Å, 1 F at 1.81 Å
O ×1 at 0.1819 0.0711 0.2684; neighbours 1 S at 1.47 Å, 3 K at 2.69–2.75 Å
O ×1 at 0.7896 0.4222 0.8087; neighbours 1 S at 1.51 Å, 1 Li at 1.93 Å, 2 K at 2.81–2.97 Å
O ×1 at 0.7276 0.8420 0.9407; neighbours 1 S at 1.51 Å, 1 Li at 1.89 Å, 1 K at 2.99 Å
O ×1 at 0.5053 0.3297 0.1338; neighbours 1 S at 1.45 Å, 1 K at 2.77 Å
F ×1 at 0.6939 0.0062 0.5939; neighbours 1 Li at 1.76 Å, 3 K at 2.58–2.74 Å
F ×1 at 0.1423 0.5068 0.3287; neighbours 1 S at 1.81 Å, 3 K at 2.70–2.79 Å
Volume 203.3 Å³ per formula unit, formation energy -2037 kJ/mol

### K2LiS2O4F2
Space group P1 (No. 1), 11 atoms in the conventional cell
Cell: a = 4.456 Å, b = 6.008 Å, c = 7.293 Å, α = 106.50 °, β = 104.49 °, γ = 92.26 °
K ×1 at 0.7233 0.8377 0.2810; neighbours 2 F at 2.56–2.70 Å, 6 O at 2.86–3.35 Å
K ×1 at 0.3612 0.1740 0.7506; neighbours 3 F at 2.48–3.04 Å, 5 O at 2.74–3.30 Å
Li ×1 at 0.5101 0.3336 0.3929; neighbours 2 F at 1.77–1.92 Å, 2 O at 1.96–1.99 Å
S ×1 at 0.9875 0.3341 0.1186; neighbours 2 O at 1.51 Å
S ×1 at 0.9544 0.7189 0.8296; neighbours 2 O at 1.46 Å, 1 F at 1.83 Å
O ×1 at 0.8597 0.8608 0.6969; neighbours 1 S at 1.46 Å, 3 K at 2.74–3.00 Å
O ×1 at 0.1963 0.5220 0.2929; neighbours 1 S at 1.51 Å, 1 Li at 1.96 Å, 2 K at 2.89–2.99 Å
O ×1 at 0.6965 0.2550 0.1647; neighbours 1 S at 1.51 Å, 1 Li at 1.99 Å, 3 K at 2.86–3.35 Å
O ×1 at 0.2837 0.6869 0.8661; neighbours 1 S at 1.46 Å, 3 K at 3.01–3.30 Å
F ×1 at 0.2979 0.0757 0.3885; neighbours 1 Li at 1.77 Å, 3 K at 2.48–2.70 Å
F ×1 at 0.7961 0.4307 0.6532; neighbours 1 S at 1.83 Å, 1 Li at 1.92 Å, 2 K at 2.78–3.04 Å
Volume 180.0 Å³ per formula unit, formation energy -2073 kJ/mol

### K2LiS2O4F2
Space group P1 (No. 1), 11 atoms in the conventional cell
Cell: a = 4.674 Å, b = 4.956 Å, c = 7.788 Å, α = 95.99 °, β = 92.67 °, γ = 90.43 °
K ×1 at 0.7628 0.8239 0.6140; neighbours 4 F at 2.57–2.89 Å, 4 O at 2.87–3.40 Å
K ×1 at 0.2852 0.2910 0.3295; neighbours 3 F at 2.57–2.69 Å, 3 O at 2.82–2.92 Å
Li ×1 at 0.2968 0.8526 0.9821; neighbours 4 O at 1.92–2.00 Å
S ×1 at 0.1658 0.3324 0.8105; neighbours 2 O at 1.47 Å, 1 F at 1.71 Å
S ×1 at 0.7946 0.7212 0.1766; neighbours 2 O at 1.51 Å
O ×1 at 0.4791 0.7734 0.2019; neighbours 1 S at 1.52 Å, 1 Li at 1.95 Å, 3 K at 2.82–3.40 Å
O ×1 at 0.2884 0.5904 0.7687; neighbours 1 S at 1.47 Å, 1 Li at 2.00 Å, 2 K at 2.87–2.98 Å
O ×1 at 0.3327 0.2321 0.9545; neighbours 1 S at 1.47 Å, 1 Li at 1.92 Å, 1 K at 2.92 Å
O ×1 at 0.8816 0.8262 0.0115; neighbours 1 S at 1.51 Å, 1 Li at 1.97 Å, 1 K at 3.12 Å
F ×1 at 0.2888 0.1169 0.6455; neighbours 1 S at 1.71 Å, 3 K at 2.66–2.83 Å
F ×1 at 0.7946 0.3359 0.4681; neighbours 4 K at 2.57–2.89 Å
Volume 179.2 Å³ per formula unit, formation energy -2045 kJ/mol

### K5Li2PrF10
Space group Pnma (No. 62), 72 atoms in the conventional cell
Cell: a = 20.381 Å, b = 7.718 Å, c = 6.853 Å
K ×8 at 0.0435 0.4782 0.7466; neighbours 9 F at 2.69–2.97 Å
K ×8 at 0.2172 0.5262 0.5722; neighbours 9 F at 2.63–3.30 Å
K ×4 at 0.1385 0.7500 0.0600; neighbours 8 F at 2.55–3.36 Å
Li ×4 at 0.5778 0.7500 0.0305; neighbours 4 F at 1.78–1.84 Å
Li ×4 at 0.8256 0.7500 0.1616; neighbours 4 F at 1.79–1.82 Å
Pr ×4 at 0.3928 0.7500 0.7588; neighbours 8 F at 2.33–2.43 Å
F ×4 at 0.4915 0.7500 0.9533; neighbours 1 Li at 1.84 Å, 1 Pr at 2.41 Å, 4 K at 2.72–2.77 Å
F ×4 at 0.4826 0.7500 0.5393; neighbours 1 Pr at 2.37 Å, 5 K at 2.72–3.25 Å
F ×8 at 0.4102 0.4572 0.8420; neighbours 1 Li at 1.84 Å, 1 Pr at 2.36 Å, 4 K at 2.70–3.04 Å
F ×8 at 0.3518 0.5741 0.4925; neighbours 1 Li at 1.80 Å, 1 Pr at 2.42 Å, 4 K at 2.55–3.30 Å
F ×4 at 0.2796 0.7500 0.8070; neighbours 1 Pr at 2.33 Å, 5 K at 2.68–3.36 Å
F ×4 at 0.1264 0.7500 0.6862; neighbours 1 Li at 1.78 Å, 5 K at 2.57–2.72 Å
F ×4 at 0.7394 0.7500 0.2105; neighbours 1 Li at 1.79 Å, 5 K at 2.59–2.75 Å
F ×4 at 0.8685 0.7500 0.3943; neighbours 1 Li at 1.82 Å, 1 Pr at 2.43 Å, 4 K at 2.69–2.77 Å
Volume 269.5 Å³ per formula unit, formation energy -5817 kJ/mol